## Relaxed crystal structure (calculated, ±0.05 eV per atom)

SrSnN2
Space group P2_1/c (No. 14), 16 atoms in the conventional cell
Cell: a = 6.609 Å, b = 7.499 Å, c = 6.104 Å, β = 108.06 °
Sr ×4; neighbours 6 N at 2.50–3.28 Å
Sn ×4; neighbours 4 N at 2.06–2.11 Å
N ×4; neighbours 2 Sn at 2.07–2.11 Å, 3 Sr at 2.50–3.28 Å
N ×4; neighbours 2 Sn at 2.06 Å, 3 Sr at 2.58–3.02 Å
Volume 71.9 Å³ per formula unit, formation energy -1.53 eV per formula unit

* * *

## Crystal structures of SrSnO3 (±0.8 kcal/mol)

A) Pm-3m, 65.5 Å³ per formula unit, relative energy 3.9 kcal/mol; a = 4.032 Å
   Sr (0.000, 0.000, 0.000): 12 O at 2.85 Å
   Sn (0.500, 0.500, 0.500): 6 O at 2.02 Å
   O (0.000, 0.500, 0.500): 2 Sn at 2.02 Å, 4 Sr at 2.85 Å
B) Imma, 65.0 Å³ per formula unit, relative energy 0.4 kcal/mol; a = 5.677 Å, b = 7.993 Å, c = 5.726 Å
   Sr (0.500, 0.750, 0.007): 12 O at 2.49–3.24 Å
   Sn (0.500, 0.500, 0.500): 6 O at 2.04 Å
   O (0.250, 0.039, 0.750): 2 Sn at 2.04 Å, 4 Sr at 2.61–3.09 Å
   O (0.500, 0.250, 0.428): 2 Sn at 2.04 Å, 4 Sr at 2.49–3.24 Å
C) Pnma, 64.9 Å³ per formula unit, relative energy 0.0 kcal/mol; a = 5.689 Å, b = 8.033 Å, c = 5.682 Å
   Sr (0.026, 0.250, 0.005): 12 O at 2.51–3.31 Å
   Sn (0.000, 0.000, 0.500): 6 O at 2.04 Å
   O (0.782, 0.466, 0.217): 2 Sn at 2.04 Å, 4 Sr at 2.53–3.31 Å
   O (0.987, 0.250, 0.566): 2 Sn at 2.04 Å, 4 Sr at 2.51–3.19 Å
D) R-3, 72.1 Å³ per formula unit, relative energy 8.2 kcal/mol; a = 5.576 Å, c = 16.077 Å
   Sr (0.333, 0.667, 0.301): 6 O at 2.41–2.62 Å
   Sn (0.667, 0.333, 0.176): 6 O at 2.05–2.11 Å
   O (0.319, 0.264, 0.239): 2 Sn at 2.05–2.11 Å, 2 Sr at 2.41–2.62 Å
E) I4/mcm, 64.9 Å³ per formula unit, relative energy 0.7 kcal/mol; a = 5.635 Å, c = 8.173 Å
   Sr (0.500, 0.000, 0.250): 12 O at 2.58–3.16 Å
   Sn (0.500, 0.500, 0.000): 6 O at 2.03 Å
   O (0.302, 0.802, 0.000): 2 Sn at 2.03 Å, 4 Sr at 2.58–3.16 Å
   O (0.500, 0.500, 0.250): 2 Sn at 2.04 Å, 4 Sr at 2.82 Å

* * *

## Relaxed crystal structures (±5 kJ/mol per atom)

### SrSn3
Space group Pm-3m (No. 221), 4 atoms in the conventional cell
Cell: a = 4.787 Å
Sr ×1 at 0.5000 0.5000 0.5000; neighbours 12 Sn at 3.38 Å, 6 Sr at 4.79 Å
Sn ×3 at 0.5000 0.0000 0.0000; neighbours 4 Sr at 3.38 Å, 8 Sn at 3.38 Å
Volume 109.7 Å³ per formula unit, formation energy −167 kJ/mol

### Mg16ScAl12
Space group Cm (No. 8), 58 atoms in the conventional cell
Cell: a = 10.504 Å, b = 14.907 Å, c = 8.966 Å, β = 124.81 °
Mg ×2 at 0.5991 0.0000 0.2794; neighbours 5 Al at 2.88–3.15 Å, 7 Mg at 3.07–3.18 Å
Mg ×2 at 0.9946 0.0000 0.6492; neighbours 3 Mg at 3.04–3.13 Å, 1 Sc at 3.05 Å, 6 Al at 3.06–3.12 Å
Mg ×2 at 0.3460 0.0000 0.3515; neighbours 4 Mg at 3.01–3.17 Å, 6 Al at 3.05–3.13 Å, 1 Sc at 3.51 Å
Mg ×2 at 0.9998 0.0000 0.0022; neighbours 4 Mg at 3.10–3.17 Å, 12 Al at 3.13–3.25 Å
Mg ×4 at 0.5404 0.1458 0.9977; neighbours 5 Al at 2.89–3.22 Å, 6 Mg at 3.05–3.15 Å, 1 Sc at 3.12 Å
Mg ×4 at 0.4434 0.1579 0.6040; neighbours 5 Al at 2.89–3.18 Å, 6 Mg at 3.01–3.15 Å, 1 Sc at 3.18 Å
Mg ×4 at 0.8407 0.1590 0.3945; neighbours 5 Al at 2.89–3.14 Å, 8 Mg at 3.04–3.43 Å
Mg ×4 at 0.3328 0.6701 0.0068; neighbours 5 Mg at 3.03–3.43 Å, 6 Al at 3.03–3.13 Å
Mg ×4 at 0.5132 0.1974 0.3158; neighbours 5 Al at 2.88–3.22 Å, 7 Mg at 3.03–3.15 Å
Mg ×4 at 0.6993 0.7011 0.6850; neighbours 5 Al at 2.86–3.17 Å, 6 Mg at 3.06–3.19 Å, 1 Sc at 3.18 Å
Sc ×2 at 0.3157 0.0000 0.7222; neighbours 5 Al at 2.89–3.03 Å, 8 Mg at 3.05–3.51 Å
Al ×2 at 0.6280 0.0000 0.8144; neighbours 3 Al at 2.70–2.75 Å, 1 Sc at 2.89 Å, 7 Mg at 2.95–3.25 Å
Al ×2 at 0.8159 0.0000 0.1808; neighbours 3 Al at 2.70–2.79 Å, 8 Mg at 2.88–3.22 Å
Al ×4 at 0.2763 0.0899 0.9966; neighbours 3 Al at 2.68–2.77 Å, 7 Mg at 2.89–3.22 Å, 1 Sc at 3.03 Å
Al ×4 at 0.0969 0.0921 0.3725; neighbours 3 Al at 2.71–2.79 Å, 7 Mg at 2.86–3.22 Å, 1 Sc at 2.96 Å
Al ×4 at 0.7275 0.0925 0.6333; neighbours 3 Al at 2.67–2.76 Å, 8 Mg at 2.88–3.20 Å
Al ×4 at 0.4967 0.6815 0.8122; neighbours 3 Al at 2.67–2.77 Å, 8 Mg at 2.89–3.19 Å
Al ×4 at 0.1831 0.1825 0.1818; neighbours 3 Al at 2.71–2.73 Å, 8 Mg at 2.89–3.21 Å
Volume 576.4 Å³ per formula unit, formation energy −146 kJ/mol

### Al
Space group P1 (No. 1), 100 atoms in the conventional cell
Cell: a = 11.720 Å, b = 11.910 Å, c = 12.233 Å, α = 87.66 °, β = 87.32 °, γ = 88.40 °
Al: neighbours 7 to 12 Al at 2.61–3.02 Å
Volume 17.0 Å³ per formula unit, formation energy 8 kJ/mol

### Cu9Tm2Ti12O36
Space group P-3 (No. 147), 59 atoms in the conventional cell
Cell: a = 10.376 Å, c = 6.368 Å
Tm ×2 at 0.3333 0.6667 0.8302; neighbours 12 O at 2.51–2.54 Å
Ti ×3 at 0.5000 0.5000 0.0000; neighbours 6 O at 1.94 Å
Ti ×6 at 0.8384 0.1580 0.3376; neighbours 6 O at 1.87–2.05 Å
Ti ×2 at 0.6667 0.3333 0.6588; neighbours 6 O at 1.91–1.98 Å
Ti ×1 at 0.0000 0.0000 0.0000; neighbours 6 O at 1.95 Å
Cu ×3 at 0.5000 0.5000 0.5000; neighbours 4 O at 1.97 Å
Cu ×6 at 0.8311 0.1684 0.8402; neighbours 4 O at 1.94 Å
O ×6 at 0.7733 0.0441 0.5887; neighbours 2 Ti at 1.90 Å, 1 Cu at 1.95 Å
O ×6 at 0.1184 0.7062 0.9104; neighbours 2 Ti at 1.95–2.01 Å, 1 Cu at 1.95 Å, 1 Tm at 2.51 Å
O ×6 at 0.4494 0.3737 0.2484; neighbours 2 Ti at 1.95–2.00 Å, 1 Cu at 1.97 Å, 1 Tm at 2.54 Å
O ×6 at 0.6845 0.4908 0.4835; neighbours 2 Ti at 1.91–2.05 Å, 1 Cu at 1.97 Å, 1 Tm at 2.53 Å
O ×6 at 0.0178 0.1656 0.8317; neighbours 2 Ti at 1.87–1.95 Å, 1 Cu at 1.95 Å
O ×6 at 0.3519 0.8235 0.1459; neighbours 2 Ti at 1.94–1.98 Å, 1 Cu at 1.94 Å, 1 Tm at 2.53 Å
Volume 593.7 Å³ per formula unit, formation energy −14822 kJ/mol

### BaAg2
Space group Imma (No. 74), 12 atoms in the conventional cell
Cell: a = 4.940 Å, b = 7.975 Å, c = 8.394 Å
Ba ×4 at 0.0000 0.2500 0.9594; neighbours 12 Ag at 3.39–3.61 Å, 6 Ba at 4.05–4.94 Å
Ag ×8 at 0.5000 0.0535 0.1643; neighbours 4 Ag at 2.86–3.13 Å, 6 Ba at 3.39–3.61 Å
Volume 82.7 Å³ per formula unit, formation energy −71 kJ/mol

### Li9Mn7O16
Space group C2/m (No. 12), 64 atoms in the conventional cell
Cell: a = 10.397 Å, b = 11.217 Å, c = 5.239 Å, β = 113.88 °
Li ×4 at 0.7396 0.5000 0.4843; neighbours 6 O at 2.03–2.16 Å
Li ×8 at 0.7523 0.6230 0.9842; neighbours 5 O at 2.06–2.12 Å
Li ×4 at 0.7500 0.7500 0.5000; neighbours 6 O at 2.02–2.16 Å
Li ×2 at 0.5000 0.5000 0.0000; neighbours 6 O at 2.01–2.25 Å
Mn ×4 at 0.0000 0.8759 0.5000; neighbours 6 O at 1.90–1.93 Å, 2 Mn at 2.78–2.81 Å
Mn ×4 at 0.0000 0.3748 0.5000; neighbours 6 O at 1.93–2.21 Å, 2 Mn at 2.81 Å
Mn ×2 at 0.0000 0.5000 0.0000; neighbours 6 O at 1.91–2.25 Å
Mn ×4 at 0.0000 0.2464 0.0000; neighbours 6 O at 1.90–2.22 Å
O ×4 at 0.6160 0.5000 0.7195; neighbours 2 Mn at 1.90 Å, 4 Li at 2.06–2.25 Å
O ×4 at 0.1193 0.5000 0.7260; neighbours 3 Mn at 1.93–2.25 Å, 3 Li at 2.09–2.16 Å
O ×8 at 0.1043 0.1301 0.2674; neighbours 2 Mn at 1.90–1.93 Å, 3 Li at 2.01–2.03 Å
O ×8 at 0.1156 0.6250 0.2260; neighbours 3 Mn at 1.91–2.21 Å, 3 Li at 2.08–2.16 Å
O ×8 at 0.1176 0.2491 0.7279; neighbours 3 Mn at 1.92–2.22 Å, 3 Li at 2.06–2.16 Å
Volume 279.4 Å³ per formula unit, formation energy −6747 kJ/mol

### NiH12C4O10
Space group P2_1/c (No. 14), 54 atoms in the conventional cell
Cell: a = 9.956 Å, b = 10.545 Å, c = 5.441 Å, β = 92.52 °
Ni ×2 at 0.5000 0.5000 0.5000; neighbours 4 O at 1.69–1.89 Å
H ×4 at 0.6292 0.0527 0.3805; neighbours 1 O at 0.98 Å
H ×4 at 0.4137 0.7582 0.5013; neighbours 1 O at 0.98 Å
H ×4 at 0.7119 0.2812 0.1565; neighbours 1 O at 0.97 Å
H ×4 at 0.8085 0.7657 0.4916; neighbours 1 O at 0.97 Å
H ×4 at 0.3122 0.2203 0.1622; neighbours 1 O at 0.98 Å
H ×4 at 0.6696 0.9108 0.2959; neighbours 1 O at 0.98 Å
C ×4 at 0.8893 0.0211 0.7775; neighbours 1 O at 1.17 Å, 1 C at 1.28 Å
C ×4 at 0.0377 0.9928 0.4085; neighbours 2 C at 1.28 Å
O ×4 at 0.5405 0.8523 0.9095; neighbours 1 Ni at 1.69 Å
O ×4 at 0.1768 0.9652 0.0512; neighbours 1 C at 1.17 Å
O ×4 at 0.5968 0.5263 0.8016; neighbours 2 H at 0.98 Å, 1 Ni at 1.89 Å
O ×4 at 0.7696 0.7717 0.3254; neighbours 2 H at 0.97 Å
O ×4 at 0.3264 0.6994 0.0059; neighbours 2 H at 0.97 Å
Volume 285.3 Å³ per formula unit, formation energy −1723 kJ/mol

### LiPt3O4
Space group Pm-3n (No. 223), 16 atoms in the conventional cell
Cell: a = 5.635 Å
Li ×2 at 0.5000 0.5000 0.5000; neighbours 8 O at 2.44 Å
Pt ×6 at 0.7500 0.5000 0.0000; neighbours 4 O at 1.99 Å
O ×8 at 0.7500 0.7500 0.7500; neighbours 3 Pt at 1.99 Å, 2 Li at 2.44 Å
Volume 89.4 Å³ per formula unit, formation energy −651 kJ/mol

* * *

SrSnN2
Space group P4/nmm (No. 129), 8 atoms in the conventional cell, origin choice 2
Cell: a = 3.958 Å, c = 8.364 Å
Sr ×2 at 0.2500 0.2500 0.1412
Sn ×2 at 0.2500 0.2500 0.6056
N ×2 at 0.2500 0.7500 0.5000
N ×2 at 0.2500 0.2500 0.8469
Volume 65.5 Å³ per formula unit, formation energy -143 kJ/mol

Sr5Sn2N6
Space group C2/c (No. 15), 52 atoms in the conventional cell
Cell: a = 10.808 Å, b = 6.759 Å, c = 13.767 Å, β = 100.20 °
Sr ×8 at 0.5481 0.2293 0.9997
Sr ×8 at 0.1566 0.8873 0.7183
Sr ×4 at 0.5000 0.8646 0.7500
Sn ×8 at 0.7809 0.1039 0.5743
N ×8 at 0.9586 0.0122 0.6260
N ×8 at 0.6448 0.0232 0.6527
N ×8 at 0.3010 0.9248 0.5763
Volume 247.5 Å³ per formula unit, formation energy -690 kJ/mol

* * *

## Crystal structures of SrMg14SnO16 (±5 kcal/mol)

a) P4mm, 329.5 Å³ per formula unit, relative energy 50.8 kcal/mol; a = 8.596 Å, c = 4.460 Å
   Sr: 6 O at 2.23–2.32 Å
   Mg: 6 O at 1.98–2.34 Å
   Sn: 6 O at 1.98–2.48 Å
   O: 4 to 6 Mg at 1.98–2.34 Å, 0 to 2 Sn at 1.98–2.48 Å, 0 to 2 Sr at 2.23–2.32 Å

b) Pm, 362.3 Å³ per formula unit, relative energy 0.0 kcal/mol; a = 4.120 Å, b = 8.205 Å, c = 10.719 Å, β = 90.3 °
   Sr: 5 O at 2.34–2.67 Å
   Mg: 5 to 6 O at 1.98–2.31 Å
   Sn: 4 O at 2.14–2.26 Å
   O: 3 to 6 Mg at 1.98–2.31 Å, 0 to 2 Sr at 2.34–2.67 Å, 0 to 2 Sn at 2.14–2.26 Å

* * *

## Crystal structures of SrSn3 (±7 meV/atom)

A) Pm-3m, 109.7 Å³ per formula unit, energy above the lowest 11 meV/atom; a = 4.787 Å
   Sr (0.500, 0.500, 0.500): 12 Sn at 3.38 Å, 6 Sr at 4.79 Å
   Sn (0.500, 0.000, 0.000): 4 Sr at 3.38 Å, 8 Sn at 3.38 Å

B) P6_3/mmc, 113.6 Å³ per formula unit, energy above the lowest 7 meV/atom; a = 6.907 Å, c = 5.500 Å
   Sr (0.333, 0.667, 0.750): 12 Sn at 3.46–3.53 Å, 6 Sr at 4.84 Å
   Sn (0.148, 0.296, 0.250): 6 Sn at 3.07–3.27 Å, 4 Sr at 3.46–3.53 Å

C) R-3m, 112.0 Å³ per formula unit, energy above the lowest 0 meV/atom; a = 6.880 Å, c = 32.777 Å
   Sr (0.000, 0.000, 0.131): 12 Sn at 3.44–3.49 Å, 3 Sr at 4.62 Å
   Sr (0.000, 0.000, 0.290): 12 Sn at 3.44–3.46 Å
   Sn (0.161, 0.322, 0.042): 6 Sn at 3.28–3.34 Å, 4 Sr at 3.44–3.49 Å
   Sn (0.479, 0.958, 0.123): 6 Sn at 3.01–3.35 Å, 4 Sr at 3.44–3.46 Å